## Mixtures of solids and their lowest-energy products at 0 K (computed)

5 Ta2O5 + 3 Cs2O -> 2 Cs3Ta5O14   -13.12 ± 0.7 eV
2 CuTe + Hf -> 2 Cu + HfTe2   -2.45 ± 0.19 eV
NdCl3 + AsCl5: no products of lower energy found
2 P2Se5 + 5 W -> 4 P + 5 WSe2   -9.00 ± 0.7 eV

* * *

## ATaO4 in P2/c (No. 13): A = Sm, Eu, Ho, Er, Tm and Lu (±0.03 eV per atom)

| compound | a (Å) | b (Å) | c (Å) | β (°) | energy of formation (eV per formula unit) |
| --- | --- | --- | --- | --- | --- |
| SmTaO4 | 5.176 | 5.513 | 5.366 | 96.8 | -21.22 |
| EuTaO4 | 5.166 | 5.494 | 5.350 | 96.7 | -20.35 |
| HoTaO4 | 5.092 | 5.424 | 5.285 | 96.6 | -21.48 |
| ErTaO4 | 5.078 | 5.411 | 5.272 | 96.5 | -21.53 |
| TmTaO4 | 5.065 | 5.400 | 5.256 | 96.5 | -21.47 |
| LuTaO4 | 5.046 | 5.381 | 5.222 | 96.3 | -21.44 |

* * *

## Reactions of solids, 0 K

3 Ta2O5 + Gd2O3 ⟶ 2 GdTa3O9   -2.18 ± 0.4 eV
HgS + Na2S ⟶ Na2HgS2   -0.29 ± 0.11 eV
3 B2O3 + 2 Er2O3 ⟶ Er4B6O15   -3.17 ± 0.4 eV
Nb2O5 + V2O5 ⟶ 2 NbVO5   0.07 ± 0.2 eV
CaTe + Lu2Te3 ⟶ CaLu2Te4   0.10 ± 0.2 eV
TaF5 + SrF2 ⟶ SrTaF7   -0.93 ± 0.07 eV
2 Na2O + CuO ⟶ Na4CuO3   -0.33 ± 0.13 eV
K2S + 3 Cr2S3 ⟶ 2 KCr3S5   -1.77 ± 0.4 eV

* * *

## Mixtures of solids and their lowest-energy products at 0 K

Ta2O5 + TcO2: no products of lower energy found
PrN + Cr: no products of lower energy found
SiF4 + SnF2: no products of lower energy found
ScN + PrN: no products of lower energy found
WCl6 + MoCl6: no products of lower energy found
EuF2 + YbF3: no products of lower energy found
CsI + Ho: no products of lower energy found
PrN + Li3N: no products of lower energy found

* * *

## Relaxed crystal structures (±0.05 eV per atom)

Ta2O5
Space group C2/m (No. 12), 14 atoms in the conventional cell
Cell: a = 12.876 Å, b = 3.830 Å, c = 3.903 Å, β = 90.56 °
Ta ×4 at 0.3533 0.0000 0.9502
O ×4 at 0.3506 0.0000 0.4854
O ×4 at 0.3146 0.5000 0.9967
O ×2 at 0.5000 0.0000 0.0000
Volume 96.3 Å³ per formula unit, formation energy -21.32 eV per formula unit

---

TiIr2Al
Space group I4/mmm (No. 139), 8 atoms in the conventional cell
Cell: a = 4.100 Å, c = 6.711 Å
Ti ×2 at 0.5000 0.5000 0.5000
Al ×2 at 0.0000 0.0000 0.5000
Ir ×4 at 0.5000 0.0000 0.2500
Volume 56.4 Å³ per formula unit, formation energy -3.85 eV per formula unit

---

FeSiO3
Space group P2_1/c (No. 14), 40 atoms in the conventional cell
Cell: a = 9.437 Å, b = 9.017 Å, c = 5.200 Å, β = 103.56 °
Fe ×4 at 0.7493 0.1542 0.4716
Fe ×4 at 0.7418 0.5150 0.4626
Si ×4 at 0.9550 0.8392 0.7496
Si ×4 at 0.4460 0.3337 0.1832
O ×4 at 0.1302 0.8408 0.8169
O ×4 at 0.6222 0.3342 0.2601
O ×4 at 0.8738 0.9962 0.7067
O ×4 at 0.3672 0.4795 0.2546
O ×4 at 0.8946 0.7720 0.9990
O ×4 at 0.3938 0.1984 0.3598
Volume 53.8 Å³ per formula unit, formation energy -12.50 eV per formula unit

* * *

## Mixtures of solids and their lowest-energy products at 0 K

Ta2O5 + Co: no products of lower energy found
Lu2O3 + K: no products of lower energy found
NaCl + CrCl3: no products of lower energy found
MnTe + Gd2Te3: no products of lower energy found
CaF2 + Nb: no products of lower energy found
CaS + RuS2: no products of lower energy found
MnI2 + InI3: no products of lower energy found
NaI + MgI2: no products of lower energy found